Crystal structures (calculated, machine-learned potential, ±5 kJ/mol per atom)

NaHCO3
Space group P2_1/c (No. 14), 24 atoms in the conventional cell
Cell: a = 3.503 Å, b = 8.168 Å, c = 8.901 Å, β = 96.64 °
Na ×4 at 0.5025 0.8753 0.7207
H ×4 at 0.0498 0.6265 0.9099
C ×4 at 0.0984 0.9143 0.0082
O ×4 at 0.0312 0.5050 0.9206
O ×4 at 0.0323 0.8205 0.8952
O ×4 at 0.3061 0.6164 0.6278
Volume 63.2 Å³ per formula unit, formation energy -788 kJ/mol

KCr2S4
Space group Imm2 (No. 44), 28 atoms in the conventional cell
Cell: a = 7.398 Å, b = 8.479 Å, c = 9.382 Å
K ×2 at 0.0000 0.5000 0.0269
K ×2 at 0.5000 0.5000 0.8098
Cr ×4 at 0.5000 0.7874 0.1169
Cr ×4 at 0.2617 0.5000 0.3713
S ×4 at 0.0000 0.7989 0.8720
S ×4 at 0.2964 0.0000 0.1188
S ×4 at 0.5000 0.8248 0.8614
S ×4 at 0.8602 0.0000 0.6162
Volume 147.1 Å³ per formula unit, formation energy -548 kJ/mol

Li2B11H11
Space group Fmm2 (No. 42), 96 atoms in the conventional cell
Cell: a = 8.052 Å, b = 10.850 Å, c = 10.339 Å
Li ×8 at 0.2500 0.2500 0.4780
B ×8 at 0.0000 0.1517 0.0466
B ×16 at 0.1641 0.0839 0.1119
B ×8 at 0.5000 0.1360 0.7148
B ×8 at 0.3880 0.0000 0.7540
B ×4 at 0.0000 0.5000 0.4956
H ×16 at 0.6964 0.1203 0.0983
H ×8 at 0.2988 0.0000 0.8458
H ×8 at 0.5000 0.2583 0.9798
H ×4 at 0.0000 0.5000 0.3803
H ×8 at 0.5000 0.2255 0.7813
Volume 225.8 Å³ per formula unit, formation energy -487 kJ/mol